LiMg14Sn polymorphs (computed, ±7 meV/atom)

a) P-6m2, 358.1 Å³ per formula unit, energy above the lowest 7 meV/atom; a = 6.341 Å, c = 10.285 Å
   Li: 12 Mg at 3.15–3.17 Å
   Mg: 10 to 12 Mg at 3.14–3.20 Å, 0 to 2 Sn at 3.16 Å, 0 to 2 Li at 3.15–3.17 Å
   Sn: 12 Mg at 3.16 Å

b) Amm2, 357.4 Å³ per formula unit, energy above the lowest 0 meV/atom; a = 10.287 Å, b = 6.322 Å, c = 10.991 Å
   Li: 10 Mg at 3.12–3.22 Å, 2 Sn at 3.16 Å
   Mg: 8 to 12 Mg at 3.12–3.20 Å, 0 to 2 Li at 3.12–3.22 Å, 0 to 2 Sn at 3.12–3.18 Å
   Sn: 10 Mg at 3.12–3.18 Å, 2 Li at 3.16 Å

* * *

LiMg14Ti polymorphs (±2 kcal/mol)

1) P-6m2, 351.6 Å³ per formula unit, energy above the lowest 0.0 kcal/mol; a = 6.353 Å, c = 10.060 Å
   Li: 12 Mg at 3.11–3.18 Å
   Mg: 10 to 12 Mg at 3.09–3.27 Å, 0 to 2 Ti at 3.05–3.18 Å, 0 to 2 Li at 3.11–3.18 Å
   Ti: 12 Mg at 3.05–3.18 Å

2) Amm2, 352.1 Å³ per formula unit, energy above the lowest 5.2 kcal/mol; a = 10.076 Å, b = 6.394 Å, c = 10.931 Å
   Li: 10 Mg at 3.05–3.21 Å, 2 Ti at 3.20 Å
   Mg: 8 to 12 Mg at 3.06–3.26 Å, 0 to 2 Li at 3.05–3.21 Å, 0 to 2 Ti at 3.03–3.17 Å
   Ti: 10 Mg at 3.03–3.17 Å, 2 Li at 3.20 Å

* * *

LiMg14WO16 polymorphs (±5 kcal/mol)

A) P4/mmm, 297.9 Å³ per formula unit, energy above the lowest 3.6 kcal/mol; a = 8.433 Å, c = 4.189 Å
   Li: 6 O at 2.09–2.18 Å
   Mg: 6 O at 2.03–2.19 Å
   W: 6 O at 2.09–2.12 Å
   O: 4 to 6 Mg at 2.03–2.19 Å, 0 to 2 Li at 2.09–2.18 Å, 0 to 2 W at 2.09–2.12 Å
B) Pmmm, 297.6 Å³ per formula unit, energy above the lowest 0.0 kcal/mol; a = 4.187 Å, b = 8.412 Å, c = 8.450 Å
   Li: 6 O at 2.09–2.17 Å
   Mg: 6 O at 1.98–2.24 Å
   W: 6 O at 2.09–2.13 Å
   O: 4 to 6 Mg at 1.98–2.24 Å, 0 to 2 Li at 2.09–2.17 Å, 0 to 2 W at 2.09–2.13 Å